# Polymorphs of YAu (computed, machine-learned potential, ±0.3 kcal/mol)

1) Pm-3m, 44.8 Å³ per formula unit, relative energy 1.6 kcal/mol; a = 3.553 Å
   Y (0.000, 0.000, 0.000): 8 Au at 3.08 Å, 6 Y at 3.55 Å
   Au (0.500, 0.500, 0.500): 8 Y at 3.08 Å

2) Cmcm, 46.3 Å³ per formula unit, relative energy 0.0 kcal/mol; a = 3.702 Å, b = 10.855 Å, c = 4.605 Å
   Y (0.000, 0.640, 0.750): 7 Au at 2.99–3.06 Å, 10 Y at 3.70–4.61 Å
   Au (0.000, 0.915, 0.750): 2 Au at 2.96 Å, 7 Y at 2.99–3.06 Å